## Relaxed crystal structures (calculated, from a machine-learned potential, ±0.03 eV per atom)

Rb2LiVP2O8
Space group P2_12_12_1 (No. 19), 56 atoms in the conventional cell
Cell: a = 7.290 Å, b = 10.032 Å, c = 11.674 Å
Rb ×4 at 0.2726 0.3137 0.0974
Rb ×4 at 0.1672 0.9335 0.9132
Li ×4 at 0.0654 0.6604 0.0371
V ×4 at 0.2258 0.2187 0.7020
P ×4 at 0.0885 0.4857 0.8426
P ×4 at 0.0195 0.5415 0.3014
O ×4 at 0.1100 0.9325 0.2403
O ×4 at 0.9722 0.6027 0.4145
O ×4 at 0.9495 0.9911 0.5316
O ×4 at 0.0788 0.3422 0.7976
O ×4 at 0.0505 0.6434 0.2057
O ×4 at 0.0241 0.0804 0.7301
O ×4 at 0.1908 0.2514 0.5553
O ×4 at 0.2919 0.5388 0.8165
Volume 213.5 Å³ per formula unit, formation energy -35.24 eV per formula unit

FeTa2N6F12
Space group P1 (No. 1), 21 atoms in the conventional cell
Cell: a = 6.378 Å, b = 6.610 Å, c = 8.192 Å, α = 73.45 °, β = 87.91 °, γ = 80.16 °
Ta ×1 at 0.7682 0.4984 0.7310
Ta ×1 at 0.2394 0.5072 0.2478
Fe ×1 at 0.4152 0.7887 0.9038
N ×1 at 0.3877 0.0102 0.9288
N ×1 at 0.7444 0.0833 0.3525
N ×1 at 0.7482 0.0153 0.2347
N ×1 at 0.1810 0.9938 0.5321
N ×1 at 0.7528 0.9457 0.1167
N ×1 at 0.2630 0.9122 0.6541
F ×1 at 0.8743 0.3639 0.9528
F ×1 at 0.4766 0.5101 0.8276
F ×1 at 0.7080 0.7697 0.8017
F ×1 at 0.6361 0.6622 0.5231
F ×1 at 0.0342 0.5530 0.6504
F ×1 at 0.7654 0.2390 0.6891
F ×1 at 0.1554 0.6734 0.0044
F ×1 at 0.5098 0.5911 0.1339
F ×1 at 0.3040 0.2641 0.1696
F ×1 at 0.3715 0.3722 0.4561
F ×1 at 0.9643 0.4680 0.3048
F ×1 at 0.2003 0.7783 0.2852
Volume 326.2 Å³ per formula unit, formation energy -38.55 eV per formula unit